Relaxed crystal structures (computed, ±1.2 kcal/mol per atom)

ZnCo2S4
Space group Imma (No. 74), 28 atoms in the conventional cell
Cell: a = 6.786 Å, b = 6.877 Å, c = 9.407 Å
Zn ×4 at 0.5000 0.0000 0.5000; neighbours 6 S at 2.40–2.54 Å
Co ×4 at 0.2500 0.7500 0.2500; neighbours 6 S at 2.24–2.27 Å
Co ×4 at 0.0000 0.0000 0.5000; neighbours 6 S at 2.30–2.32 Å
S ×8 at 0.5000 0.9687 0.2454; neighbours 3 Co at 2.27–2.32 Å, 1 Zn at 2.40 Å
S ×8 at 0.7753 0.2500 0.5127; neighbours 3 Co at 2.24–2.30 Å, 2 Zn at 2.54 Å
Volume 109.7 Å³ per formula unit, formation energy -76 kcal/mol

---

TbTc2
Space group P6_3/mmc (No. 194), 12 atoms in the conventional cell
Cell: a = 5.358 Å, c = 8.836 Å
Tb ×4 at 0.3333 0.6667 0.4375; neighbours 12 Tc at 3.14 Å, 4 Tb at 3.29–3.31 Å
Tc ×2 at 0.0000 0.0000 0.5000; neighbours 6 Tc at 2.72 Å, 6 Tb at 3.14 Å
Tc ×6 at 0.8292 0.1708 0.2500; neighbours 6 Tc at 2.61–2.75 Å, 6 Tb at 3.15 Å
Volume 54.9 Å³ per formula unit, formation energy -11 kcal/mol

---

KSr6ScSi4O16
Space group Pnma (No. 62), 112 atoms in the conventional cell
Cell: a = 19.004 Å, b = 11.161 Å, c = 7.105 Å
K ×4 at 0.8216 0.7500 0.8449; neighbours 10 O at 2.51–3.14 Å
Sr ×8 at 0.5913 0.4988 0.6686; neighbours 10 O at 2.46–3.28 Å
Sr ×8 at 0.7753 0.5280 0.5141; neighbours 8 O at 2.46–2.69 Å
Sr ×4 at 0.9759 0.7500 0.5022; neighbours 9 O at 2.48–2.93 Å
Sr ×4 at 0.6571 0.7500 0.2674; neighbours 8 O at 2.39–2.84 Å
Sc ×4 at 0.9983 0.7500 0.0203; neighbours 6 O at 2.04–2.13 Å
Si ×4 at 0.6526 0.7500 0.7727; neighbours 4 O at 1.61–1.67 Å
Si ×8 at 0.9244 0.5024 0.7292; neighbours 4 O at 1.60–1.66 Å
Si ×4 at 0.8250 0.7500 0.2659; neighbours 4 O at 1.60–1.65 Å
O ×4 at 0.3221 0.7500 0.0085; neighbours 1 Si at 1.60 Å, 1 K at 2.51 Å, 3 Sr at 2.64–2.93 Å
O ×4 at 0.9057 0.7500 0.1808; neighbours 1 Si at 1.65 Å, 1 Sc at 2.10 Å, 3 Sr at 2.64–2.78 Å, 1 K at 2.87 Å
O ×4 at 0.6055 0.7500 0.9607; neighbours 1 Si at 1.61 Å, 2 Sr at 2.39–2.48 Å
O ×4 at 0.5979 0.7500 0.5887; neighbours 1 Si at 1.67 Å, 1 Sc at 2.04 Å, 3 Sr at 2.55–2.86 Å
O ×8 at 0.9704 0.1183 0.7798; neighbours 1 Si at 1.65 Å, 1 Sc at 2.13 Å, 4 Sr at 2.67–3.28 Å
O ×8 at 0.9156 0.5352 0.5107; neighbours 1 Si at 1.60 Å, 3 Sr at 2.46–2.67 Å
O ×8 at 0.8478 0.0178 0.8284; neighbours 1 Si at 1.63 Å, 4 Sr at 2.63–2.69 Å, 1 K at 3.03 Å
O ×8 at 0.7141 0.1310 0.6888; neighbours 1 Si at 1.62 Å, 4 Sr at 2.46–2.84 Å, 1 K at 2.86 Å
O ×8 at 0.6983 0.6277 0.7565; neighbours 1 Si at 1.62 Å, 3 Sr at 2.52–2.57 Å, 1 K at 2.78 Å
O ×8 at 0.9659 0.6138 0.8375; neighbours 1 Si at 1.66 Å, 1 Sc at 2.09 Å, 3 Sr at 2.71–2.88 Å, 1 K at 3.14 Å
Volume 376.7 Å³ per formula unit, formation energy -2201 kcal/mol

---

Re3N5
Space group P1 (No. 1), 8 atoms in the conventional cell
Cell: a = 2.883 Å, b = 4.827 Å, c = 6.552 Å, α = 74.95 °, β = 77.72 °, γ = 89.80 °
Re ×1 at 0.0409 0.6018 0.9127; neighbours 5 N at 1.90–2.12 Å, 2 Re at 2.57–2.60 Å
Re ×1 at 0.6454 0.3017 0.7188; neighbours 6 N at 1.98–2.12 Å, 2 Re at 2.57–2.60 Å
Re ×1 at 0.4042 0.9498 0.3180; neighbours 6 N at 1.82–2.25 Å
N ×1 at 0.4680 0.3080 0.0468; neighbours 4 Re at 2.02–2.11 Å
N ×1 at 0.1054 0.0078 0.7978; neighbours 3 Re at 1.90–2.00 Å
N ×1 at 0.8655 0.7630 0.1803; neighbours 3 Re at 1.82–2.25 Å
N ×1 at 0.7671 0.1368 0.4425; neighbours 3 Re at 1.82–2.14 Å
N ×1 at 0.2036 0.5949 0.5832; neighbours 4 Re at 2.03–2.12 Å
Volume 85.9 Å³ per formula unit, formation energy 69 kcal/mol

* * *

Relaxed crystal structures (±0.05 eV per atom)

### MgBi4W2O12
Space group P1 (No. 1), 19 atoms in the conventional cell
Cell: a = 3.991 Å, b = 8.020 Å, c = 9.125 Å, α = 77.27 °, β = 80.45 °, γ = 77.23 °
Mg ×1 at 0.6736 0.9522 0.1304; neighbours 6 O at 2.00–2.39 Å
Bi ×1 at 0.1975 0.7494 0.4056; neighbours 6 O at 2.15–2.89 Å
Bi ×1 at 0.7180 0.4192 0.6464; neighbours 6 O at 2.18–2.64 Å
Bi ×1 at 0.6841 0.9704 0.5866; neighbours 3 O at 2.33–2.40 Å
Bi ×1 at 0.3090 0.3009 0.3221; neighbours 6 O at 2.18–2.85 Å
W ×1 at 0.7998 0.6187 0.0213; neighbours 6 O at 1.76–2.23 Å
W ×1 at 0.1440 0.2245 0.9699; neighbours 6 O at 1.77–2.19 Å
O ×1 at 0.5208 0.0225 0.3445; neighbours 1 Mg at 2.11 Å, 3 Bi at 2.18–2.69 Å
O ×1 at 0.2128 0.4722 0.5231; neighbours 4 Bi at 2.18–2.46 Å
O ×1 at 0.0009 0.4719 0.8696; neighbours 2 W at 1.97–1.99 Å, 1 Bi at 2.64 Å
O ×1 at 0.6074 0.6970 0.5452; neighbours 4 Bi at 2.15–2.56 Å
O ×1 at 0.1461 0.0092 0.0969; neighbours 1 W at 1.85 Å, 2 Mg at 2.00–2.11 Å
O ×1 at 0.1664 0.1780 0.7875; neighbours 1 W at 1.77 Å, 1 Bi at 2.60 Å
O ×1 at 0.9461 0.3517 0.1416; neighbours 2 W at 2.01–2.18 Å, 2 Bi at 2.28–2.85 Å
O ×1 at 0.7665 0.6868 0.2053; neighbours 1 W at 1.85 Å, 1 Mg at 2.06 Å, 2 Bi at 2.70–2.89 Å
O ×1 at 0.8508 0.2412 0.4768; neighbours 4 Bi at 2.19–2.68 Å
O ×1 at 0.7978 0.8273 0.9081; neighbours 1 W at 1.76 Å, 1 Mg at 2.39 Å
O ×1 at 0.3647 0.5945 0.0291; neighbours 2 W at 1.78–2.23 Å
O ×1 at 0.5945 0.2127 0.9898; neighbours 2 W at 1.82–2.19 Å, 1 Mg at 2.18 Å
Volume 275.7 Å³ per formula unit, formation energy -32.97 eV per formula unit

### V5B6
Space group Cmmm (No. 65), 22 atoms in the conventional cell
Cell: a = 2.965 Å, b = 21.190 Å, c = 3.042 Å
V ×4 at 0.0000 0.6942 0.0000; neighbours 7 B at 2.23–2.32 Å, 10 V at 2.69–3.04 Å
V ×4 at 0.0000 0.8834 0.5000; neighbours 7 B at 2.21–2.32 Å, 10 V at 2.69–3.04 Å
V ×2 at 0.0000 0.5000 0.5000; neighbours 12 B at 2.29–2.36 Å, 8 V at 2.88–3.04 Å
B ×4 at 0.0000 0.5849 0.0000; neighbours 2 B at 1.75 Å, 7 V at 2.23–2.36 Å
B ×4 at 0.0000 0.9593 0.0000; neighbours 3 B at 1.73–1.75 Å, 6 V at 2.21–2.29 Å
B ×4 at 0.0000 0.7737 0.5000; neighbours 2 B at 1.79 Å, 7 V at 2.23–2.32 Å
Volume 95.6 Å³ per formula unit, formation energy -8.96 eV per formula unit

### Be2TcPt
Space group P4/mmm (No. 123), 4 atoms in the conventional cell
Cell: a = 4.074 Å, c = 2.672 Å
Be ×2 at 0.0000 0.5000 0.0000; neighbours 4 Tc at 2.44 Å, 4 Pt at 2.44 Å
Tc ×1 at 0.5000 0.5000 0.5000; neighbours 8 Be at 2.44 Å, 2 Tc at 2.67 Å, 4 Pt at 2.88 Å
Pt ×1 at 0.0000 0.0000 0.5000; neighbours 8 Be at 2.44 Å, 2 Pt at 2.67 Å, 4 Tc at 2.88 Å
Volume 44.4 Å³ per formula unit, formation energy -1.40 eV per formula unit

### LiMnF4
Space group P3_1 (No. 144), 36 atoms in the conventional cell
Cell: a = 6.733 Å, c = 10.634 Å
Li ×3 at 0.1662 0.7097 0.3211; neighbours 4 F at 1.88–2.17 Å
Li ×3 at 0.4834 0.3716 0.0921; neighbours 5 F at 1.87–2.29 Å
Mn ×3 at 0.0115 0.8527 0.0086; neighbours 7 F at 1.81–2.26 Å
Mn ×3 at 0.9917 0.3744 0.0720; neighbours 6 F at 1.82–2.26 Å
F ×3 at 0.1089 0.6658 0.1477; neighbours 1 Li at 1.88 Å, 2 Mn at 1.89–2.24 Å
F ×3 at 0.3022 0.9903 0.9460; neighbours 2 Mn at 1.82–2.26 Å
F ×3 at 0.1892 0.7121 0.6859; neighbours 1 Mn at 1.84 Å, 2 Li at 1.94–2.17 Å
F ×3 at 0.2195 0.1135 0.6511; neighbours 2 Mn at 1.83–2.26 Å, 1 Li at 2.11 Å
F ×3 at 0.1353 0.0648 0.1441; neighbours 2 Mn at 1.90–2.19 Å, 1 Li at 2.29 Å
F ×3 at 0.4295 0.3888 0.2639; neighbours 1 Li at 1.88 Å, 2 Mn at 1.94–2.08 Å
F ×3 at 0.2987 0.0140 0.3942; neighbours 1 Mn at 1.81 Å, 2 Li at 1.94–2.00 Å
F ×3 at 0.5779 0.3044 0.7825; neighbours 1 Mn at 1.82 Å, 1 Li at 1.87 Å
Volume 69.6 Å³ per formula unit, formation energy -17.02 eV per formula unit

### MgZn2Mn4O8
Space group C2 (No. 5), 30 atoms in the conventional cell
Cell: a = 8.391 Å, b = 8.894 Å, c = 6.052 Å, β = 132.63 °
Mg ×2 at 0.5000 0.8536 0.5000; neighbours 4 O at 1.91–2.04 Å
Mn ×4 at 0.2600 0.7567 0.7603; neighbours 6 O at 1.92–2.36 Å
Mn ×4 at 0.4969 0.0666 0.2128; neighbours 5 O at 1.97–2.27 Å, 1 Mn at 2.61 Å
Zn ×2 at 0.5000 0.4231 0.0000; neighbours 4 O at 2.00–2.04 Å
Zn ×2 at 0.5000 0.5584 0.5000; neighbours 4 O at 1.91–2.16 Å
O ×4 at 0.2818 0.9715 0.7805; neighbours 1 Zn at 1.91 Å, 3 Mn at 1.92–2.10 Å
O ×4 at 0.4763 0.7279 0.7333; neighbours 1 Mg at 1.91 Å, 2 Mn at 1.95–2.27 Å, 1 Zn at 2.16 Å
O ×4 at 0.2856 0.0278 0.2867; neighbours 1 Zn at 2.00 Å, 1 Mg at 2.04 Å, 3 Mn at 2.06–2.27 Å
O ×4 at 0.4690 0.2845 0.2368; neighbours 3 Mn at 1.95–2.36 Å, 1 Zn at 2.04 Å
Volume 166.2 Å³ per formula unit, formation energy -29.00 eV per formula unit

### PbI2O6
Space group P-1 (No. 2), 36 atoms in the conventional cell
Cell: a = 6.884 Å, b = 7.053 Å, c = 13.137 Å, α = 87.75 °, β = 88.28 °, γ = 63.35 °
Pb ×2 at 0.9774 0.8411 0.8701; neighbours 8 O at 2.50–2.88 Å
Pb ×2 at 0.9716 0.3314 0.6307; neighbours 8 O at 2.41–2.99 Å
I ×2 at 0.6615 0.9638 0.6156; neighbours 3 O at 1.82 Å
I ×2 at 0.3329 0.6133 0.6162; neighbours 3 O at 1.80–1.82 Å
I ×2 at 0.3341 0.1292 0.8809; neighbours 3 O at 1.80–1.82 Å
I ×2 at 0.6690 0.4795 0.8829; neighbours 3 O at 1.81 Å
O ×2 at 0.9146 0.9384 0.6666; neighbours 1 I at 1.82 Å, 2 Pb at 2.73–2.99 Å
O ×2 at 0.7313 0.9443 0.4808; neighbours 1 I at 1.82 Å, 1 Pb at 2.57 Å
O ×2 at 0.6801 0.7033 0.6472; neighbours 1 I at 1.82 Å, 1 Pb at 2.50 Å
O ×2 at 0.5811 0.3726 0.5902; neighbours 1 I at 1.82 Å, 1 Pb at 2.64 Å
O ×2 at 0.2987 0.5575 0.7482; neighbours 1 I at 1.80 Å, 1 Pb at 2.74 Å
O ×2 at 0.1444 0.5358 0.5569; neighbours 1 I at 1.82 Å, 2 Pb at 2.41–2.62 Å
O ×2 at 0.5849 0.8881 0.9049; neighbours 1 I at 1.82 Å, 1 Pb at 2.60 Å
O ×2 at 0.2931 0.0745 0.7527; neighbours 1 I at 1.80 Å, 1 Pb at 2.67 Å
O ×2 at 0.1489 0.0465 0.9475; neighbours 1 I at 1.81 Å, 2 Pb at 2.50–2.56 Å
O ×2 at 0.9258 0.4651 0.8350; neighbours 1 I at 1.82 Å, 2 Pb at 2.84–2.88 Å
O ×2 at 0.7249 0.4497 0.0182; neighbours 1 I at 1.81 Å, 1 Pb at 2.59 Å
O ×2 at 0.7014 0.2200 0.8497; neighbours 1 I at 1.81 Å, 1 Pb at 2.50 Å
Volume 142.4 Å³ per formula unit, formation energy -5.39 eV per formula unit

### Na4Sn2HGe5O16
Space group P2/c (No. 13), 56 atoms in the conventional cell
Cell: a = 6.900 Å, b = 5.341 Å, c = 20.811 Å, β = 105.83 °
Na ×4 at 0.1055 0.2554 0.9715; neighbours 6 O at 2.36–2.74 Å
Na ×4 at 0.2500 0.4891 0.2930; neighbours 4 O at 2.25–2.39 Å
Sn ×4 at 0.6146 0.2586 0.9105; neighbours 6 O at 2.02–2.07 Å
Ge ×2 at 0.5000 0.9998 0.2500; neighbours 4 O at 1.72–1.76 Å
Ge ×4 at 0.1507 0.2536 0.1348; neighbours 4 O at 1.73–1.77 Å
Ge ×4 at 0.6844 0.7847 0.5754; neighbours 4 O at 1.73–1.79 Å
H ×2 at 0.0000 0.1454 0.7500
O ×4 at 0.2959 0.2041 0.2180; neighbours 2 Ge at 1.76 Å, 1 Na at 2.26 Å
O ×4 at 0.4586 0.1784 0.8135; neighbours 1 Ge at 1.72 Å, 1 Sn at 2.06 Å, 1 Na at 2.25 Å
O ×4 at 0.8435 0.4324 0.8844; neighbours 1 Ge at 1.73 Å, 1 Sn at 2.03 Å, 1 Na at 2.38 Å
O ×4 at 0.7582 0.3383 0.0081; neighbours 1 Ge at 1.74 Å, 1 Sn at 2.05 Å, 2 Na at 2.36–2.74 Å
O ×4 at 0.9057 0.2190 0.1445; neighbours 2 Ge at 1.77–1.79 Å, 1 Na at 2.39 Å
O ×4 at 0.3836 0.0976 0.9376; neighbours 1 Ge at 1.74 Å, 1 Sn at 2.02 Å, 1 Na at 2.37 Å
O ×4 at 0.1912 0.0437 0.0766; neighbours 1 Ge at 1.73 Å, 1 Sn at 2.07 Å, 2 Na at 2.39–2.57 Å
O ×4 at 0.4737 0.4019 0.3936; neighbours 1 Ge at 1.73 Å, 1 Sn at 2.04 Å, 1 Na at 2.28 Å
Volume 369.0 Å³ per formula unit, formation energy -52.88 eV per formula unit

### Co2S3
Space group R-3c (No. 167), 30 atoms in the conventional cell
Cell: a = 5.681 Å, c = 14.959 Å
Co ×12 at 0.0000 0.0000 0.1502; neighbours 6 S at 2.22–2.28 Å
S ×18 at 0.6667 0.6363 0.0833; neighbours 4 Co at 2.22–2.28 Å
Volume 69.7 Å³ per formula unit, formation energy -2.59 eV per formula unit